Crystal structures (calculated, ±0.05 eV/atom)

TlCl
Space group Cmcm (No. 63), 8 atoms in the conventional cell
Cell: a = 4.147 Å, b = 11.832 Å, c = 4.752 Å
Tl ×4 at 0.5000 0.8872 0.7500; neighbours 5 Cl at 2.94–3.17 Å
Cl ×4 at 0.0000 0.8613 0.2500; neighbours 5 Tl at 2.94–3.17 Å
Volume 58.3 Å³ per formula unit, formation energy -1.044 eV/atom

Sr2CuPb2FeO6
Space group Pmc2_1 (No. 26), 24 atoms in the conventional cell
Cell: a = 12.290 Å, b = 5.499 Å, c = 5.427 Å
Sr ×4 at 0.6419 0.7514 0.7445; neighbours 9 O at 2.60–2.81 Å
Fe ×2 at 0.5000 0.2514 0.7453; neighbours 6 O at 1.93–2.17 Å
Cu ×2 at 0.0000 0.8024 0.7132; neighbours 2 O at 1.86 Å
Pb ×4 at 0.8503 0.2428 0.7569; neighbours 4 O at 2.14–3.09 Å
O ×4 at 0.8495 0.8281 0.6928; neighbours 1 Cu at 1.86 Å, 3 Pb at 2.31–3.09 Å, 1 Sr at 2.60 Å
O ×4 at 0.6765 0.2557 0.7451; neighbours 1 Pb at 2.14 Å, 1 Fe at 2.17 Å, 4 Sr at 2.74–2.81 Å
O ×2 at 0.5000 0.0002 0.4953; neighbours 2 Fe at 1.94 Å, 4 Sr at 2.60 Å
O ×2 at 0.5000 0.4997 0.9957; neighbours 2 Fe at 1.93 Å, 4 Sr at 2.60 Å
Volume 183.4 Å³ per formula unit, formation energy -1.904 eV/atom

BaV12S16
Space group Cm (No. 8), 58 atoms in the conventional cell
Cell: a = 18.288 Å, b = 6.498 Å, c = 9.150 Å, β = 120.00 °
Ba ×2 at 0.8749 0.5000 0.0007; neighbours 9 S at 3.04–3.33 Å
V ×2 at 0.9329 0.0000 0.4863; neighbours 6 S at 2.34–2.51 Å, 2 V at 2.74 Å
V ×2 at 0.9330 0.5000 0.4837; neighbours 6 S at 2.30–2.51 Å, 2 V at 2.76 Å
V ×2 at 0.6313 0.5000 0.6272; neighbours 6 S at 2.34–2.54 Å, 2 V at 2.70 Å
V ×2 at 0.6338 0.0000 0.6346; neighbours 6 S at 2.31–2.48 Å, 2 V at 2.81 Å
V ×2 at 0.5575 0.5000 0.8828; neighbours 6 S at 2.31–2.49 Å, 2 V at 2.80 Å
V ×2 at 0.5616 0.0000 0.8854; neighbours 6 S at 2.34–2.53 Å, 2 V at 2.70 Å
V ×4 at 0.8176 0.2481 0.5075; neighbours 6 S at 2.33–2.57 Å, 2 V at 2.74–2.76 Å
V ×4 at 0.6212 0.2591 0.3777; neighbours 6 S at 2.31–2.58 Å, 2 V at 2.70–2.81 Å
V ×4 at 0.6861 0.2425 0.1147; neighbours 6 S at 2.32–2.57 Å, 2 V at 2.70–2.80 Å
S ×2 at 0.5269 0.0000 0.3561; neighbours 4 V at 2.31–2.51 Å, 1 Ba at 3.04 Å
S ×2 at 0.5213 0.5000 0.3471; neighbours 4 V at 2.31–2.51 Å
S ×2 at 0.7020 0.0000 0.9472; neighbours 4 V at 2.32–2.48 Å
S ×2 at 0.6966 0.5000 0.9464; neighbours 4 V at 2.31–2.54 Å, 1 Ba at 3.04 Å
S ×2 at 0.9023 0.5000 0.6992; neighbours 4 V at 2.30–2.53 Å, 1 Ba at 3.04 Å
S ×2 at 0.9009 0.0000 0.7039; neighbours 4 V at 2.33–2.49 Å
S ×4 at 0.7312 0.7498 0.6591; neighbours 4 V at 2.34–2.57 Å, 1 Ba at 3.33 Å
S ×4 at 0.5453 0.7492 0.0530; neighbours 4 V at 2.33–2.58 Å, 1 Ba at 3.33 Å
S ×4 at 0.8485 0.7523 0.2878; neighbours 4 V at 2.34–2.57 Å, 1 Ba at 3.33 Å
S ×2 at 0.7074 0.0000 0.3347; neighbours 6 V at 2.43–2.47 Å
S ×2 at 0.7091 0.5000 0.3317; neighbours 6 V at 2.43–2.47 Å
S ×4 at 0.5417 0.7501 0.6667; neighbours 6 V at 2.46 Å
Volume 470.8 Å³ per formula unit, formation energy -1.272 eV/atom

NaFe11O17
Space group Cm (No. 8), 116 atoms in the conventional cell
Cell: a = 10.225 Å, b = 5.904 Å, c = 23.635 Å, β = 90.03 °
Na ×2 at 0.3337 0.0000 0.7304; neighbours 3 O at 2.52 Å
Na ×2 at 0.1678 0.5000 0.2304; neighbours 3 O at 2.52 Å
Fe ×4 at 0.4162 0.7514 0.6064; neighbours 6 O at 1.92–2.11 Å
Fe ×4 at 0.4158 0.7521 0.8939; neighbours 6 O at 1.91–2.14 Å
Fe ×2 at 0.3334 0.0000 0.1752; neighbours 4 O at 1.77–1.88 Å
Fe ×2 at 0.3333 0.0000 0.0252; neighbours 4 O at 1.88–1.90 Å
Fe ×2 at 0.9999 0.0000 0.0002; neighbours 6 O at 1.99–2.02 Å
Fe ×2 at 0.4998 0.5000 0.5002; neighbours 6 O at 1.99–2.02 Å
Fe ×2 at 0.3329 0.0000 0.3256; neighbours 4 O at 1.78–1.87 Å
Fe ×2 at 0.3331 0.0000 0.4753; neighbours 4 O at 1.89 Å
Fe ×2 at 0.3326 0.5000 0.1064; neighbours 6 O at 1.92–2.11 Å
Fe ×2 at 0.3317 0.5000 0.3939; neighbours 6 O at 1.91–2.14 Å
Fe ×2 at 0.1675 0.0000 0.6064; neighbours 6 O at 1.92–2.11 Å
Fe ×2 at 0.1677 0.0000 0.8939; neighbours 6 O at 1.91–2.14 Å
Fe ×4 at 0.0836 0.2521 0.3939; neighbours 6 O at 1.92–2.14 Å
Fe ×4 at 0.0838 0.2513 0.1064; neighbours 6 O at 1.92–2.11 Å
Fe ×2 at 0.1667 0.5000 0.6752; neighbours 4 O at 1.77–1.88 Å
Fe ×2 at 0.1663 0.5000 0.8256; neighbours 4 O at 1.78–1.87 Å
Fe ×2 at 0.1665 0.5000 0.5252; neighbours 4 O at 1.88–1.90 Å
Fe ×2 at 0.1665 0.5000 0.9753; neighbours 4 O at 1.89 Å
O ×4 at 0.4210 0.7370 0.0516; neighbours 4 Fe at 1.90–2.11 Å
O ×2 at 0.0036 0.5000 0.3540; neighbours 3 Fe at 1.87–1.92 Å
O ×2 at 0.4930 0.0000 0.6489; neighbours 3 Fe at 1.88–1.94 Å, 1 Na at 2.52 Å
O ×2 at 0.0072 0.5000 0.1490; neighbours 3 Fe at 1.88–1.94 Å, 1 Na at 2.53 Å
O ×4 at 0.4211 0.7362 0.4504; neighbours 4 Fe at 1.89–2.14 Å
O ×2 at 0.4956 0.0000 0.8540; neighbours 3 Fe at 1.87–1.92 Å
O ×2 at 0.3324 0.0000 0.2502; neighbours 2 Fe at 1.77 Å
O ×2 at 0.0001 0.0000 0.1431; neighbours 3 Fe at 1.92 Å
O ×2 at 0.4996 0.5000 0.3581; neighbours 3 Fe at 1.91 Å
O ×2 at 1.0000 0.0000 0.6431; neighbours 3 Fe at 1.92 Å
O ×2 at 0.4997 0.5000 0.8581; neighbours 3 Fe at 1.91 Å
O ×2 at 0.3332 0.0000 0.5555; neighbours 4 Fe at 1.90–2.08 Å
O ×2 at 0.3332 0.0000 0.9458; neighbours 4 Fe at 1.88–2.09 Å
O ×2 at 0.3419 0.5000 0.5516; neighbours 4 Fe at 1.90–2.11 Å
O ×2 at 0.3425 0.5000 0.9504; neighbours 4 Fe at 1.89–2.14 Å
O ×4 at 0.2467 0.2606 0.1489; neighbours 3 Fe at 1.88–1.94 Å, 1 Na at 2.52 Å
O ×4 at 0.2476 0.2564 0.3540; neighbours 3 Fe at 1.87–1.92 Å
O ×4 at 0.2535 0.2396 0.6490; neighbours 3 Fe at 1.88–1.95 Å, 1 Na at 2.52 Å
O ×4 at 0.2517 0.2441 0.8540; neighbours 3 Fe at 1.87–1.92 Å
O ×2 at 0.1579 0.0000 0.0516; neighbours 4 Fe at 1.90–2.11 Å
O ×2 at 0.1571 0.0000 0.4504; neighbours 4 Fe at 1.89–2.14 Å
O ×2 at 0.1664 0.5000 0.4457; neighbours 4 Fe at 1.88–2.09 Å
O ×2 at 0.1662 0.5000 0.7502; neighbours 2 Fe at 1.77 Å
O ×2 at 0.1666 0.5000 0.0555; neighbours 4 Fe at 1.90–2.08 Å
O ×4 at 0.0785 0.2361 0.9504; neighbours 4 Fe at 1.89–2.14 Å
O ×4 at 0.0788 0.2370 0.5516; neighbours 4 Fe at 1.90–2.11 Å
Volume 356.7 Å³ per formula unit, formation energy -1.685 eV/atom

PbV2O6
Space group P1 (No. 1), 27 atoms in the conventional cell
Cell: a = 7.521 Å, b = 8.228 Å, c = 8.545 Å, α = 114.46 °, β = 90.90 °, γ = 91.87 °
V ×1 at 0.7563 0.7640 0.1063; neighbours 4 O at 1.60–1.81 Å
V ×1 at 0.7987 0.2978 0.8986; neighbours 4 O at 1.63–1.82 Å
V ×1 at 0.2128 0.5719 0.8643; neighbours 4 O at 1.65–1.82 Å
V ×1 at 0.2235 0.3561 0.1169; neighbours 5 O at 1.63–2.58 Å
V ×1 at 0.7616 0.0015 0.5186; neighbours 4 O at 1.63–1.80 Å
V ×1 at 0.2167 0.5157 0.4953; neighbours 4 O at 1.65–1.80 Å
Pb ×1 at 0.5155 0.1805 0.2537; neighbours 5 O at 2.18–3.04 Å
Pb ×1 at 0.5171 0.8742 0.7949; neighbours 5 O at 2.27–2.67 Å
Pb ×1 at 0.0301 0.9267 0.8499; neighbours 6 O at 2.26–2.89 Å
O ×1 at 0.7392 0.8535 0.6111; neighbours 1 V at 1.71 Å, 2 Pb at 2.27–2.84 Å
O ×1 at 0.5666 0.0630 0.4846; neighbours 1 V at 1.63 Å, 1 Pb at 2.56 Å
O ×1 at 0.3489 0.3436 0.4634; neighbours 1 V at 1.69 Å, 1 Pb at 2.18 Å
O ×1 at 0.3307 0.7064 0.5433; neighbours 1 V at 1.65 Å, 1 Pb at 2.41 Å
O ×1 at 0.5483 0.7816 0.1440; neighbours 1 V at 1.60 Å, 1 Pb at 3.04 Å
O ×1 at 0.5941 0.2211 0.8876; neighbours 1 V at 1.63 Å, 1 Pb at 2.67 Å
O ×1 at 0.4199 0.5902 0.8123; neighbours 1 V at 1.65 Å, 1 Pb at 2.49 Å
O ×1 at 0.4192 0.4479 0.1919; neighbours 1 V at 1.63 Å, 1 Pb at 2.59 Å
O ×1 at 0.8762 0.1947 0.6795; neighbours 2 V at 1.80–1.82 Å
O ×1 at 0.1745 0.3947 0.9317; neighbours 2 V at 1.77–1.79 Å
O ×1 at 0.8136 0.5369 0.0107; neighbours 2 V at 1.77–1.80 Å
O ×1 at 0.7815 0.8551 0.9564; neighbours 1 V at 1.74 Å, 2 Pb at 2.26–2.45 Å
O ×1 at 0.9125 0.2061 0.0105; neighbours 2 V at 1.68–2.58 Å, 1 Pb at 2.35 Å
O ×1 at 0.1556 0.7706 0.0065; neighbours 1 V at 1.66 Å, 1 Pb at 2.41 Å
O ×1 at 0.2574 0.1360 0.0761; neighbours 1 V at 1.73 Å, 2 Pb at 2.37–2.56 Å
O ×1 at 0.0801 0.5470 0.6754; neighbours 2 V at 1.80–1.82 Å, 1 Pb at 2.89 Å
O ×1 at 0.0876 0.4597 0.3037; neighbours 2 V at 1.77–1.82 Å
O ×1 at 0.8617 0.9035 0.3128; neighbours 2 V at 1.79–1.81 Å
Volume 160.3 Å³ per formula unit, formation energy -2.019 eV/atom

BiP4O12
Space group P2_1 (No. 4), 68 atoms in the conventional cell
Cell: a = 7.281 Å, b = 17.090 Å, c = 7.655 Å, β = 95.20 °
Bi ×2 at 0.9434 0.8539 0.1039; neighbours 8 O at 2.07–2.38 Å
Bi ×2 at 0.6226 0.1428 0.4656; neighbours 8 O at 2.25–2.80 Å
P ×2 at 0.7351 0.4879 0.7295; neighbours 4 O at 1.46–1.60 Å
P ×2 at 0.7781 0.3440 0.5369; neighbours 4 O at 1.46–1.59 Å
P ×2 at 0.7862 0.0097 0.8047; neighbours 4 O at 1.48–1.61 Å
P ×2 at 0.7369 0.3061 0.1767; neighbours 4 O at 1.47–1.61 Å
P ×2 at 0.0231 0.6571 0.2258; neighbours 4 O at 1.49–1.59 Å
P ×2 at 0.3641 0.2581 0.1668; neighbours 4 O at 1.46–1.60 Å
P ×2 at 0.3831 0.4931 0.8776; neighbours 4 O at 1.47–1.57 Å
P ×2 at 0.6485 0.6950 0.1800; neighbours 4 O at 1.48–1.61 Å
O ×2 at 0.9753 0.3442 0.6251; neighbours 1 P at 1.53 Å, 1 Bi at 2.11 Å
O ×2 at 0.9463 0.2305 0.8745; neighbours 1 P at 1.50 Å, 1 Bi at 2.26 Å
O ×2 at 0.9160 0.1552 0.5833; neighbours 1 P at 1.49 Å, 1 Bi at 2.25 Å
O ×2 at 0.9049 0.9418 0.8625; neighbours 1 P at 1.49 Å, 1 Bi at 2.38 Å
O ×2 at 0.1107 0.5883 0.1255; neighbours 2 P at 1.57–1.61 Å
O ×2 at 0.0777 0.9670 0.1797; neighbours 1 P at 1.52 Å, 1 Bi at 2.22 Å
O ×2 at 0.1803 0.2983 0.1182; neighbours 1 P at 1.52 Å, 1 Bi at 2.08 Å
O ×2 at 0.1883 0.1330 0.7977; neighbours 2 P at 1.59 Å
O ×2 at 0.1925 0.8461 0.9811; neighbours 1 P at 1.52 Å, 1 Bi at 2.12 Å
O ×2 at 0.2312 0.7236 0.7774; neighbours 1 P at 1.47 Å, 1 Bi at 2.62 Å
O ×2 at 0.2878 0.5192 0.3803; neighbours 1 P at 1.48 Å, 1 Bi at 2.48 Å
O ×2 at 0.2859 0.4156 0.8340; neighbours 1 P at 1.52 Å, 1 Bi at 2.07 Å
O ×2 at 0.2789 0.2744 0.7738; neighbours 1 P at 1.49 Å, 1 Bi at 2.37 Å
O ×2 at 0.1995 0.8625 0.6630; neighbours 2 P at 1.59 Å
O ×2 at 0.3377 0.7754 0.4407; neighbours 1 P at 1.46 Å, 1 Bi at 2.39 Å
O ×2 at 0.3238 0.9191 0.4054; neighbours 2 P at 1.57–1.60 Å
O ×2 at 0.3181 0.5600 0.7691; neighbours 1 P at 1.47 Å, 1 Bi at 2.36 Å
O ×2 at 0.3850 0.5105 0.0789; neighbours 2 P at 1.57–1.60 Å
O ×2 at 0.3745 0.2244 0.3431; neighbours 1 P at 1.46 Å, 1 Bi at 2.40 Å
O ×2 at 0.4016 0.1927 0.0288; neighbours 2 P at 1.58–1.61 Å
O ×2 at 0.4066 0.9735 0.1266; neighbours 2 P at 1.57–1.60 Å
O ×2 at 0.5186 0.3227 0.1437; neighbours 2 P at 1.60 Å
O ×2 at 0.4907 0.6608 0.2613; neighbours 1 P at 1.48 Å, 1 Bi at 2.34 Å
O ×2 at 0.7038 0.5636 0.6435; neighbours 1 P at 1.46 Å, 1 Bi at 2.80 Å
Volume 237.1 Å³ per formula unit, formation energy -2.088 eV/atom

TmMnGe
Space group Pnma (No. 62), 12 atoms in the conventional cell
Cell: a = 6.973 Å, b = 4.045 Å, c = 8.084 Å
Tm ×4 at 0.0317 0.7500 0.8236; neighbours 5 Ge at 2.92–2.95 Å, 6 Mn at 3.15–3.35 Å, 6 Tm at 3.52–4.04 Å
Mn ×4 at 0.8654 0.2500 0.5558; neighbours 4 Ge at 2.61–2.71 Å, 2 Mn at 2.90 Å, 6 Tm at 3.15–3.35 Å
Ge ×4 at 0.7641 0.7500 0.3721; neighbours 4 Mn at 2.61–2.71 Å, 5 Tm at 2.92–2.95 Å
Volume 57.0 Å³ per formula unit, formation energy -0.677 eV/atom

NdFeNi4
Space group P-6m2 (No. 187), 6 atoms in the conventional cell
Cell: a = 4.996 Å, c = 3.930 Å
Nd ×1 at 0.6667 0.3333 0.5000; neighbours 15 Ni at 2.88–3.18 Å, 3 Fe at 2.88 Å, 8 Nd at 3.93–5.00 Å
Fe ×1 at 0.0000 0.0000 0.5000; neighbours 9 Ni at 2.44–2.88 Å, 3 Nd at 2.88 Å
Ni ×1 at 0.3333 0.6667 0.5000; neighbours 6 Ni at 2.43 Å, 3 Fe at 2.88 Å, 3 Nd at 2.88 Å
Ni ×3 at 0.1675 0.3351 0.0000; neighbours 6 Ni at 2.43–2.51 Å, 2 Fe at 2.44 Å, 4 Nd at 3.18 Å
Volume 84.9 Å³ per formula unit, formation energy -0.209 eV/atom